Relaxed crystal structures (computed, from a machine-learned potential, ±5 kJ/mol per atom)

### LiZnN
Space group F-43m (No. 216), 12 atoms in the conventional cell
Cell: a = 4.873 Å
Li ×4 at 0.0000 0.0000 0.0000; neighbours 4 N at 2.11 Å
Zn ×4 at 0.5000 0.5000 0.5000; neighbours 4 N at 2.11 Å
N ×4 at 0.2500 0.7500 0.7500; neighbours 4 Li at 2.11 Å, 4 Zn at 2.11 Å
Volume 28.9 Å³ per formula unit, formation energy -111 kJ/mol
Same arrangement of atoms: CsRbN, LaOF

### LiZrN2
Space group Cm (No. 8), 8 atoms in the conventional cell
Cell: a = 5.683 Å, b = 3.282 Å, c = 5.326 Å, β = 90.42 °
Li ×2 at 0.1631 0.5000 0.5314; neighbours 4 N at 1.96–2.22 Å
Zr ×2 at 0.4992 0.5000 0.9739; neighbours 6 N at 2.15–2.25 Å
N ×2 at 0.1672 0.5000 0.1635; neighbours 1 Li at 1.96 Å, 3 Zr at 2.15 Å
N ×2 at 0.8313 0.5000 0.7482; neighbours 3 Li at 2.22 Å, 3 Zr at 2.24 Å
Volume 49.7 Å³ per formula unit, formation energy -318 kJ/mol

### Li3ZrN2
Space group P2_1/c (No. 14), 24 atoms in the conventional cell
Cell: a = 6.125 Å, b = 10.678 Å, c = 6.039 Å, β = 118.44 °
Li ×4 at 0.2334 0.0611 0.0449; neighbours 3 N at 1.99–2.06 Å
Li ×4 at 0.3244 0.5228 0.0486; neighbours 3 N at 2.09–2.30 Å
Li ×4 at 0.0311 0.3009 0.7647; neighbours 1 N at 2.02 Å
Zr ×4 at 0.5192 0.2060 0.7645; neighbours 3 N at 1.98–2.10 Å
N ×4 at 0.6132 0.8547 0.6056; neighbours 4 Li at 2.02–2.14 Å, 2 Zr at 2.08 Å
N ×4 at 0.4886 0.5557 0.5480; neighbours 1 N at 1.36 Å, 1 Zr at 1.98 Å, 3 Li at 1.99–2.30 Å
Volume 86.8 Å³ per formula unit, formation energy -329 kJ/mol

### NaLi3
Space group P6_3/mmc (No. 194), 8 atoms in the conventional cell
Cell: a = 6.530 Å, c = 5.325 Å
Na ×2 at 0.3333 0.6667 0.7500; neighbours 12 Li at 3.27–3.32 Å
Li ×6 at 0.1581 0.3162 0.2500; neighbours 2 Li at 3.10 Å, 4 Na at 3.27–3.32 Å
Volume 98.3 Å³ per formula unit, formation energy 15 kJ/mol
Same arrangement of atoms: ScSb3